Relaxed crystal structures (calculated, from a machine-learned potential, ±0.03 eV per atom)

### Mn3In2Sb3O14
Space group C2/m (No. 12), 44 atoms in the conventional cell
Cell: a = 12.096 Å, b = 7.052 Å, c = 7.193 Å, β = 124.23 °
Mn ×2 at 0.0000 0.0000 0.5000; neighbours 8 O at 2.14–2.61 Å
Mn ×2 at 0.5000 0.5000 0.0000; neighbours 8 O at 2.27–2.49 Å
Mn ×2 at 0.5000 0.0000 0.0000; neighbours 6 O at 1.92–2.16 Å
In ×4 at 0.2500 0.2500 0.5000; neighbours 8 O at 2.15–2.54 Å
Sb ×2 at 0.5000 0.0000 0.5000; neighbours 6 O at 1.92–1.96 Å
Sb ×4 at 0.2500 0.7500 0.0000; neighbours 6 O at 1.94–1.96 Å
O ×4 at 0.1278 0.0000 0.3815; neighbours 2 Mn at 2.14–2.27 Å, 2 In at 2.15 Å
O ×4 at 0.4042 0.0000 0.6410; neighbours 1 Sb at 1.92 Å, 1 Mn at 2.16 Å, 2 In at 2.34 Å
O ×4 at 0.3302 0.5000 0.0646; neighbours 2 Sb at 1.94 Å, 2 Mn at 2.35–2.61 Å
O ×8 at 0.6285 0.1998 0.0903; neighbours 2 Mn at 1.92–2.49 Å, 1 Sb at 1.94 Å, 1 In at 2.47 Å
O ×8 at 0.1194 0.2890 0.6772; neighbours 2 Sb at 1.96 Å, 1 Mn at 2.41 Å, 1 In at 2.54 Å
Volume 253.7 Å³ per formula unit, formation energy -40.74 eV per formula unit

### SrMnInWO6
Space group F-43m (No. 216), 40 atoms in the conventional cell
Cell: a = 7.917 Å
Sr ×4 at 0.2500 0.7500 0.7500; neighbours 12 O at 2.80 Å
Mn ×4 at 0.5000 0.5000 0.0000; neighbours 6 O at 2.05 Å
In ×4 at 0.7500 0.2500 0.2500; neighbours 12 O at 2.80 Å
W ×4 at 0.5000 0.5000 0.5000; neighbours 6 O at 1.91 Å
O ×24 at 0.5000 0.5000 0.7416; neighbours 1 W at 1.91 Å, 1 Mn at 2.05 Å, 2 In at 2.80 Å, 2 Sr at 2.80 Å
Volume 124.1 Å³ per formula unit, formation energy -21.87 eV per formula unit
Same arrangement of atoms: NaNdMnWO6, CaLaPrMnO6, SrEuHfNbO6, NaBaBiHfO6